Crystal structures (calculated, ±1.5 kcal/mol per atom)

Sr3PN
Space group R3 (No. 146), 15 atoms in the conventional cell
Cell: a = 8.034 Å, c = 10.964 Å
Sr ×9 at 0.5130 0.4743 0.0533
P ×3 at 0.3333 0.6667 0.1779
N ×3 at 0.3333 0.6667 0.4955
Volume 204.3 Å³ per formula unit, formation energy −42 kcal/mol

TiPN3
Space group C2/c (No. 15), 40 atoms in the conventional cell
Cell: a = 9.303 Å, b = 8.622 Å, c = 4.947 Å, β = 101.53 °
Ti ×4 at 0.5000 0.2170 0.2500
Ti ×4 at 0.5000 0.3970 0.7500
P ×8 at 0.3000 0.9133 0.2051
N ×8 at 0.3551 0.9347 0.9065
N ×8 at 0.1199 0.9057 0.1382
N ×8 at 0.3796 0.2349 0.8694
Volume 48.6 Å³ per formula unit, formation energy −100 kcal/mol

V5P3N
Space group P6_3/mcm (No. 193), 18 atoms in the conventional cell
Cell: a = 6.850 Å, c = 5.083 Å
V ×6 at 0.7689 0.0000 0.7500
V ×4 at 0.6667 0.3333 0.0000
P ×6 at 0.5952 0.5952 0.7500
N ×2 at 0.0000 0.0000 0.5000
Volume 103.3 Å³ per formula unit, formation energy −182 kcal/mol
Same arrangement of atoms: Pb3La5S, V5Si3N

V3PN
Space group Cmcm (No. 63), 20 atoms in the conventional cell
Cell: a = 3.084 Å, b = 9.806 Å, c = 7.358 Å
V ×4 at 0.5000 0.0627 0.2500
V ×8 at 0.5000 0.3660 0.4474
P ×4 at 0.0000 0.2454 0.2500
N ×4 at 0.5000 0.0000 0.5000
Volume 55.6 Å³ per formula unit, formation energy −112 kcal/mol

Zn2PN3
Space group Cmc2_1 (No. 36), 24 atoms in the conventional cell
Cell: a = 9.350 Å, b = 5.456 Å, c = 4.911 Å
Zn ×8 at 0.6646 0.3398 0.5326
P ×4 at 0.5000 0.1600 0.0433
N ×8 at 0.6439 0.3038 0.1253
N ×4 at 0.5000 0.1180 0.6965
Volume 62.6 Å³ per formula unit, formation energy −75 kcal/mol

PaN
Space group Fm-3m (No. 225), 8 atoms in the conventional cell
Cell: a = 4.926 Å
Pa ×4 at 0.0000 0.0000 0.5000
N ×4 at 0.5000 0.0000 0.5000
Volume 29.9 Å³ per formula unit, formation energy −82 kcal/mol
Same arrangement of atoms: HgSe, CeSe, HgTe, MnO